# Crystal structures (computed, ±0.05 eV/atom)

### Na3WN2
Space group Cc (No. 9), 48 atoms in the conventional cell
Cell: a = 8.186 Å, b = 9.478 Å, c = 11.730 Å, β = 104.18 °
Na ×4 at 0.7399 0.5440 0.7083; neighbours 3 N at 2.39–2.93 Å
Na ×4 at 0.0066 0.8084 0.7859; neighbours 3 N at 2.42–2.72 Å
Na ×4 at 0.2607 0.8538 0.4584; neighbours 3 N at 2.41–2.60 Å
Na ×4 at 0.4909 0.1353 0.5060; neighbours 4 N at 2.50–2.98 Å
Na ×4 at 0.6285 0.8144 0.5381; neighbours 2 N at 2.40–2.54 Å
Na ×4 at 0.9273 0.9809 0.5142; neighbours 2 N at 2.68–2.74 Å
W ×4 at 0.6149 0.0488 0.2875; neighbours 3 N at 1.79–1.96 Å
W ×4 at 0.8381 0.8087 0.2115; neighbours 3 N at 1.78–1.96 Å
N ×4 at 0.5554 0.2394 0.3039; neighbours 2 W at 1.89–1.96 Å, 3 Na at 2.41–2.93 Å
N ×4 at 0.4969 0.9337 0.3589; neighbours 1 W at 1.79 Å, 5 Na at 2.40–2.60 Å
N ×4 at 0.7659 0.0000 0.1867; neighbours 2 W at 1.91–1.96 Å, 4 Na at 2.54–2.98 Å
N ×4 at 0.6726 0.6923 0.1414; neighbours 1 W at 1.78 Å, 5 Na at 2.39–2.74 Å
Volume 110.3 Å³ per formula unit, formation energy −0.088 eV/atom

### WN
Space group P6_3mc (No. 186), 4 atoms in the conventional cell
Cell: a = 2.889 Å, c = 6.393 Å
W ×2 at 0.3333 0.6667 0.3416; neighbours 4 N at 1.97–2.07 Å, 6 W at 2.89 Å
N ×2 at 0.3333 0.6667 0.0334; neighbours 4 W at 1.97–2.07 Å
Volume 23.1 Å³ per formula unit, formation energy −0.001 eV/atom

### TbSc3B4O12
Space group P-1 (No. 2), 20 atoms in the conventional cell
Cell: a = 4.804 Å, b = 5.896 Å, c = 7.636 Å, α = 105.19 °, β = 90.17 °, γ = 90.06 °
Tb ×1 at 0.0000 0.0000 0.0000; neighbours 6 O at 2.27 Å
Sc ×1 at 0.5000 0.5000 0.5000; neighbours 6 O at 2.15 Å
Sc ×1 at 0.0000 0.0000 0.5000; neighbours 6 O at 2.06–2.14 Å
Sc ×1 at 0.5000 0.5000 0.0000; neighbours 6 O at 2.08–2.19 Å
B ×2 at 0.5028 0.0042 0.7400; neighbours 3 O at 1.37 Å
B ×2 at 0.9975 0.5076 0.2543; neighbours 3 O at 1.38 Å
O ×2 at 0.7877 0.0046 0.7345; neighbours 1 B at 1.37 Å, 1 Sc at 2.06 Å, 1 Tb at 2.27 Å
O ×2 at 0.2849 0.4941 0.2509; neighbours 1 B at 1.38 Å, 2 Sc at 2.15–2.19 Å
O ×2 at 0.8564 0.6471 0.4001; neighbours 1 B at 1.38 Å, 2 Sc at 2.13–2.15 Å
O ×2 at 0.3739 0.1521 0.8866; neighbours 1 B at 1.37 Å, 1 Sc at 2.09 Å, 1 Tb at 2.28 Å
O ×2 at 0.3502 0.8530 0.6061; neighbours 1 B at 1.38 Å, 2 Sc at 2.14 Å
O ×2 at 0.8479 0.3758 0.1089; neighbours 1 B at 1.38 Å, 1 Sc at 2.08 Å, 1 Tb at 2.28 Å
Volume 208.7 Å³ per formula unit, formation energy −3.404 eV/atom

### Sr2ZnNi2P4O16
Space group P1 (No. 1), 25 atoms in the conventional cell
Cell: a = 5.391 Å, b = 6.979 Å, c = 8.910 Å, α = 109.89 °, β = 100.63 °, γ = 100.51 °
Sr ×1 at 0.2327 0.7808 0.0496; neighbours 8 O at 2.50–2.98 Å
Sr ×1 at 0.7522 0.2066 0.9517; neighbours 9 O at 2.53–3.39 Å
Zn ×1 at 0.9929 0.4735 0.5883; neighbours 4 O at 1.88–1.98 Å
Ni ×1 at 0.6587 0.8468 0.5566; neighbours 6 O at 1.85–2.27 Å
Ni ×1 at 0.3669 0.1366 0.4455; neighbours 6 O at 2.00–2.17 Å
P ×1 at 0.3980 0.4444 0.2528; neighbours 4 O at 1.50–1.55 Å
P ×1 at 0.5848 0.5702 0.7605; neighbours 4 O at 1.51–1.56 Å
P ×1 at 0.8534 0.0095 0.2998; neighbours 4 O at 1.51–1.59 Å
P ×1 at 0.1569 0.9696 0.6997; neighbours 4 O at 1.50–1.58 Å
O ×1 at 0.7651 0.5652 0.9103; neighbours 1 P at 1.51 Å, 2 Sr at 2.52–2.64 Å
O ×1 at 0.6758 0.4556 0.2252; neighbours 1 P at 1.55 Å, 1 Sr at 2.62 Å
O ×1 at 0.6581 0.7927 0.7523; neighbours 1 P at 1.56 Å, 1 Ni at 1.91 Å, 1 Sr at 2.72 Å
O ×1 at 0.9352 0.0876 0.6869; neighbours 1 P at 1.58 Å, 1 Ni at 1.87 Å, 1 Sr at 2.66 Å
O ×1 at 0.2991 0.5225 0.7683; neighbours 1 P at 1.53 Å, 1 Zn at 1.96 Å, 1 Sr at 2.67 Å
O ×1 at 0.9991 0.7461 0.5738; neighbours 1 P at 1.55 Å, 1 Zn at 1.95 Å, 1 Ni at 2.08 Å
O ×1 at 0.0195 0.2343 0.4183; neighbours 1 P at 1.55 Å, 1 Zn at 1.88 Å, 1 Ni at 2.11 Å
O ×1 at 0.2572 0.9965 0.8767; neighbours 1 P at 1.50 Å, 3 Sr at 2.50–3.39 Å
O ×1 at 0.3654 0.2175 0.2505; neighbours 1 P at 1.55 Å, 1 Ni at 2.00 Å, 1 Sr at 2.83 Å
O ×1 at 0.7196 0.9936 0.1304; neighbours 1 P at 1.51 Å, 2 Sr at 2.53–2.60 Å
O ×1 at 0.2028 0.4510 0.1121; neighbours 1 P at 1.50 Å, 2 Sr at 2.53 Å
O ×1 at 0.3982 0.6042 0.4207; neighbours 1 P at 1.53 Å, 1 Ni at 1.85 Å
O ×1 at 0.6275 0.4075 0.6042; neighbours 1 P at 1.56 Å, 1 Zn at 1.98 Å, 1 Ni at 2.01 Å
O ×1 at 0.6266 0.9389 0.3761; neighbours 1 P at 1.59 Å, 2 Ni at 1.92–2.17 Å, 1 Sr at 2.98 Å
O ×1 at 0.0543 0.8815 0.2967; neighbours 1 P at 1.52 Å, 1 Ni at 2.06 Å, 1 Sr at 2.50 Å
O ×1 at 0.3895 0.0514 0.6403; neighbours 1 P at 1.54 Å, 2 Ni at 2.01–2.27 Å, 1 Sr at 2.81 Å
Volume 298.7 Å³ per formula unit, formation energy −2.393 eV/atom

### Na3SO4F
Space group P-43m (No. 215), 9 atoms in the conventional cell
Cell: a = 4.844 Å
Na ×3 at 0.0000 0.5000 0.0000; neighbours 4 O at 2.38 Å, 2 F at 2.42 Å
S ×1 at 0.5000 0.5000 0.5000; neighbours 4 O at 1.47 Å
O ×4 at 0.3244 0.3244 0.3244; neighbours 1 S at 1.47 Å, 3 Na at 2.38 Å
F ×1 at 0.0000 0.0000 0.0000; neighbours 6 Na at 2.42 Å
Volume 113.6 Å³ per formula unit, formation energy −2.261 eV/atom

### LiCoW2O8
Space group P1 (No. 1), 12 atoms in the conventional cell
Cell: a = 4.834 Å, b = 5.556 Å, c = 5.764 Å, α = 68.95 °, β = 89.26 °, γ = 65.72 °
Li ×1 at 0.9611 0.0519 0.3001; neighbours 6 O at 1.91–2.45 Å
Co ×1 at 0.4973 0.0039 0.9837; neighbours 6 O at 1.88–2.16 Å
W ×1 at 0.2693 0.4695 0.3259; neighbours 6 O at 1.77–2.24 Å
W ×1 at 0.7293 0.5300 0.6673; neighbours 6 O at 1.75–2.25 Å
O ×1 at 0.2861 0.7732 0.0715; neighbours 1 W at 1.83 Å, 1 Co at 1.88 Å, 1 Li at 2.45 Å
O ×1 at 0.1768 0.2877 0.6683; neighbours 2 W at 2.01 Å, 1 Co at 2.05 Å
O ×1 at 0.2307 0.2513 0.1802; neighbours 1 W at 1.77 Å, 1 Li at 2.00 Å, 1 Co at 2.11 Å
O ×1 at 0.6729 0.2813 0.4537; neighbours 2 W at 1.80–2.25 Å, 1 Li at 1.91 Å
O ×1 at 0.3293 0.7196 0.5357; neighbours 2 W at 1.79–2.24 Å, 1 Li at 1.99 Å
O ×1 at 0.7568 0.7489 0.8124; neighbours 1 W at 1.75 Å, 1 Co at 2.02 Å
O ×1 at 0.7120 0.2317 0.9352; neighbours 1 W at 1.85 Å, 1 Co at 1.89 Å, 1 Li at 2.11 Å
O ×1 at 0.8272 0.7253 0.3233; neighbours 2 W at 2.02–2.05 Å, 1 Li at 2.13 Å, 1 Co at 2.16 Å
Volume 130.0 Å³ per formula unit, formation energy −2.010 eV/atom

### CeCoGe
Space group P4/nmm (No. 129), 6 atoms in the conventional cell, origin choice 2
Cell: a = 4.156 Å, c = 6.824 Å
Ce ×2 at 0.7500 0.7500 0.6876; neighbours 4 Co at 2.98 Å, 6 Ge at 3.06–3.42 Å, 8 Ce at 3.90–4.16 Å
Co ×2 at 0.7500 0.2500 0.0000; neighbours 4 Ge at 2.44 Å, 4 Co at 2.94 Å, 4 Ce at 2.98 Å
Ge ×2 at 0.2500 0.2500 0.8116; neighbours 4 Co at 2.44 Å, 6 Ce at 3.06–3.42 Å
Volume 58.9 Å³ per formula unit, formation energy −0.703 eV/atom
Same arrangement of atoms: PrFeSi, CeFeSi, SmCoP, LaRuSi

### Pb3Nd5Mn8O24
Space group Pm-3m (No. 221), 40 atoms in the conventional cell
Cell: a = 7.660 Å
Nd ×1 at 0.0000 0.0000 0.0000; neighbours 12 O at 2.73 Å
Nd ×3 at 0.0000 0.5000 0.5000; neighbours 12 O at 2.68–2.71 Å
Nd ×1 at 0.5000 0.5000 0.5000; neighbours 12 O at 2.62 Å
Mn ×8 at 0.2505 0.2505 0.2505; neighbours 6 O at 1.91 Å
Pb ×3 at 0.5000 0.0000 0.0000; neighbours 12 O at 2.71–2.79 Å
O ×12 at 0.5000 0.2580 0.2580; neighbours 2 Mn at 1.91 Å, 3 Nd at 2.62–2.71 Å, 1 Pb at 2.79 Å
O ×12 at 0.0000 0.2522 0.2522; neighbours 2 Mn at 1.92 Å, 2 Nd at 2.68–2.73 Å, 2 Pb at 2.71 Å
Volume 449.4 Å³ per formula unit, formation energy −2.420 eV/atom

* * *

# Crystal structure (±0.7 kcal/mol per atom)

Zn2CrTaO6
Space group P2_1/m (No. 11), 20 atoms in the conventional cell
Cell: a = 5.144 Å, b = 7.551 Å, c = 5.236 Å, β = 90.59 °
Ta ×2; neighbours 6 O at 1.95–2.02 Å
Zn ×2; neighbours 4 O at 1.98–2.24 Å
Zn ×2; neighbours 4 O at 2.04–2.07 Å
Cr ×2; neighbours 6 O at 1.98–2.02 Å
O ×4; neighbours 1 Ta at 1.95 Å, 1 Cr at 1.98 Å, 1 Zn at 2.01 Å
O ×4; neighbours 1 Ta at 1.96 Å, 1 Cr at 1.99 Å, 1 Zn at 2.04 Å
O ×2; neighbours 2 Ta at 2.02 Å, 2 Zn at 2.07–2.24 Å
O ×2; neighbours 2 Zn at 1.98–2.05 Å, 2 Cr at 2.02 Å
Volume 101.7 Å³ per formula unit, formation energy -540 kcal/mol